## Crystal structures (computed, ±5 kJ/mol per atom)

Co5Sn2Sb2
Space group P-6m2 (No. 187), 9 atoms in the conventional cell
Cell: a = 4.127 Å, c = 9.881 Å
Co ×2; neighbours 5 Co at 2.43–2.71 Å, 3 Sn at 2.71 Å, 3 Sb at 2.71 Å
Co ×2; neighbours 2 Co at 2.43–2.47 Å, 3 Sb at 2.64 Å, 3 Sn at 2.68 Å
Co ×1; neighbours 3 Sn at 2.38 Å, 2 Sb at 2.57 Å, 6 Co at 2.71 Å
Sn ×1; neighbours 9 Co at 2.38–2.71 Å
Sn ×1; neighbours 6 Co at 2.68 Å, 6 Sb at 3.36 Å
Sb ×2; neighbours 7 Co at 2.57–2.71 Å, 3 Sn at 3.36 Å
Volume 145.8 Å³ per formula unit, formation energy −51 kJ/mol

Mg2Sn
Space group Fm-3m (No. 225), 12 atoms in the conventional cell
Cell: a = 6.721 Å
Mg ×8; neighbours 4 Sn at 2.91 Å, 6 Mg at 3.36 Å
Sn ×4; neighbours 8 Mg at 2.91 Å
Volume 75.9 Å³ per formula unit, formation energy −78 kJ/mol
Same arrangement of atoms: Rb2Pd, Ca2Pb, Ca2Ge, Mg2Ge